Relaxed crystal structure (computed, ±0.03 eV per atom)

### Zn4As3NO13
Space group P1 (No. 1), 84 atoms in the conventional cell
Cell: a = 11.824 Å, b = 11.860 Å, c = 11.954 Å, α = 109.21 °, β = 109.24 °, γ = 109.49 °
Zn: neighbours 4 O at 1.85–2.23 Å
As: neighbours 4 O at 1.63–1.86 Å
N: neighbours 1 O at 1.34 Å
O: neighbours 0 to 1 As at 1.63–1.86 Å, 1 to 2 Zn at 1.85–2.23 Å, 0 to 1 N at 1.34 Å
Volume 324.5 Å³ per formula unit, formation energy -23.08 eV per formula unit